Crystal structure (computed, machine-learned potential, ±0.05 eV/atom)

### HfCuSiAs
Space group P4/nmm (No. 129), 8 atoms in the conventional cell, origin choice 2
Cell: a = 3.617 Å, c = 9.608 Å
Hf ×2 at 0.2500 0.2500 0.7802; neighbours 4 As at 2.73 Å, 4 Si at 2.78 Å, 4 Cu at 3.24 Å, 4 Hf at 3.62 Å
Cu ×2 at 0.7500 0.2500 0.5000; neighbours 4 As at 2.51 Å, 4 Cu at 2.56 Å, 4 Hf at 3.24 Å
Si ×2 at 0.7500 0.2500 0.0000; neighbours 4 Si at 2.56 Å, 4 Hf at 2.78 Å
As ×2 at 0.2500 0.2500 0.3187; neighbours 4 Cu at 2.51 Å, 4 Hf at 2.73 Å
Volume 62.9 Å³ per formula unit, formation energy -0.648 eV/atom
Same arrangement of atoms: ZrCuSiP, ZrCuGeAs, TiCuSiAs, HfCuGeAs

---

Crystal structures (±0.07 eV per atom)

### NpNi2Ge2
Space group I4/mmm (No. 139), 10 atoms in the conventional cell
Cell: a = 4.022 Å, c = 9.875 Å
Np ×2 at 0.0000 0.0000 0.0000
Ni ×4 at 0.0000 0.5000 0.7500
Ge ×4 at 0.5000 0.5000 0.8734
Volume 79.9 Å³ per formula unit, formation energy -2.98 eV per formula unit
Same arrangement of atoms: EuRu2Ge2, YCo2Si2, PrCo2As2, ErNi2Si2

### Cs4Ru2Cl10O
Space group Pbca (No. 61), 68 atoms in the conventional cell
Cell: a = 11.498 Å, b = 13.745 Å, c = 12.429 Å
Cs ×8 at 0.2865 0.3622 0.3959
Cs ×8 at 0.4786 0.6456 0.2773
Ru ×8 at 0.4091 0.4069 0.0559
Cl ×8 at 0.9718 0.7192 0.4867
Cl ×8 at 0.5171 0.4032 0.2185
Cl ×8 at 0.7764 0.9822 0.8668
Cl ×8 at 0.2924 0.1038 0.3994
Cl ×8 at 0.2072 0.7836 0.1296
O ×4 at 0.5000 0.0000 0.5000
Volume 491.1 Å³ per formula unit, formation energy -26.11 eV per formula unit